Crystal structures (computed, ±0.05 eV/atom)

### Ir3Sn
Space group P6_3/mmc (No. 194), 8 atoms in the conventional cell
Cell: a = 5.610 Å, c = 4.482 Å
Sn ×2; neighbours 12 Ir at 2.79–2.81 Å
Ir ×6; neighbours 8 Ir at 2.74–2.87 Å, 4 Sn at 2.79–2.81 Å
Volume 61.1 Å³ per formula unit, formation energy 0.031 eV/atom
Same arrangement of atoms: Ni3As, SrEu3, AgIn3, FeAl3

### KYb2F7
Space group Cmm2 (No. 35), 20 atoms in the conventional cell
Cell: a = 6.883 Å, b = 11.023 Å, c = 4.258 Å
K ×2; neighbours 10 F at 2.95–3.19 Å
Yb ×4; neighbours 7 F at 2.14–2.22 Å
F ×8; neighbours 2 Yb at 2.21 Å, 2 K at 2.95 Å
F ×4; neighbours 2 Yb at 2.14 Å, 1 K at 3.19 Å
F ×2; neighbours 2 Yb at 2.14 Å
Volume 161.5 Å³ per formula unit, formation energy −4.002 eV/atom

### TlH4NCl4
Space group I4_1/a (No. 88), 40 atoms in the conventional cell
Cell: a = 6.936 Å, c = 15.394 Å
Tl ×4; neighbours 4 Cl at 2.43 Å
H ×16; neighbours 1 N at 1.02 Å
N ×4; neighbours 4 H at 1.02 Å
Cl ×16; neighbours 1 Tl at 2.43 Å
Volume 185.1 Å³ per formula unit, formation energy −0.740 eV/atom

* * *

Crystal structures (±0.05 eV per atom)

FeH6SO6
Space group P2_1/c (No. 14), 56 atoms in the conventional cell
Cell: a = 7.266 Å, b = 7.909 Å, c = 9.118 Å, β = 104.51 °
Fe ×4 at 0.8412 0.6431 0.0208; neighbours 6 O at 2.04–2.21 Å
H ×4 at 0.4774 0.7280 0.0177; neighbours 1 O at 0.99 Å
H ×4 at 0.5157 0.5752 0.1313; neighbours 1 O at 0.97 Å
H ×4 at 0.3195 0.5140 0.2561; neighbours 1 O at 0.99 Å
H ×4 at 0.3844 0.3265 0.2552; neighbours 1 O at 0.98 Å
H ×4 at 0.8516 0.5724 0.3780; neighbours 1 O at 0.97 Å
H ×4 at 0.7611 0.5020 0.5074; neighbours 1 O at 0.98 Å
S ×4 at 0.8497 0.2926 0.1889; neighbours 3 O at 1.52–1.55 Å
O ×4 at 0.9011 0.3801 0.0526; neighbours 1 S at 1.55 Å, 2 Fe at 2.13–2.15 Å
O ×4 at 0.9774 0.6845 0.2426; neighbours 1 S at 1.52 Å, 1 Fe at 2.04 Å
O ×4 at 0.3037 0.6658 0.3856; neighbours 1 S at 1.53 Å
O ×4 at 0.5766 0.6717 0.0964; neighbours 2 H at 0.97 Å, 1 Fe at 2.21 Å
O ×4 at 0.3507 0.4258 0.1896; neighbours 2 H at 0.98 Å, 1 Fe at 2.14 Å
O ×4 at 0.7863 0.6037 0.4545; neighbours 2 H at 0.97 Å, 1 Fe at 2.10 Å
Volume 126.8 Å³ per formula unit, formation energy -17.34 eV per formula unit

NaCu3O4
Space group P1 (No. 1), 32 atoms in the conventional cell
Cell: a = 6.128 Å, b = 6.132 Å, c = 8.474 Å, α = 90.20 °, β = 90.24 °, γ = 91.08 °
Na ×1 at 0.4983 0.2502 0.2440; neighbours 6 O at 2.27–2.46 Å
Na ×1 at 0.2499 0.4947 0.0061; neighbours 6 O at 2.34–2.46 Å
Na ×1 at 0.7486 0.5050 0.5026; neighbours 6 O at 2.25–2.51 Å
Na ×1 at 0.5078 0.7520 0.7456; neighbours 6 O at 2.24–2.48 Å
Cu ×1 at 0.2409 0.9922 0.9917; neighbours 5 O at 1.86–2.46 Å
Cu ×1 at 0.7401 0.0033 0.0001; neighbours 5 O at 1.97–2.35 Å
Cu ×1 at 0.2564 0.9961 0.4952; neighbours 6 O at 1.96–2.43 Å
Cu ×1 at 0.7574 0.0080 0.4907; neighbours 4 O at 1.84–1.88 Å
Cu ×1 at 0.4914 0.2416 0.7406; neighbours 5 O at 1.93–2.34 Å
Cu ×1 at 0.9948 0.2458 0.2572; neighbours 5 O at 1.95–2.41 Å
Cu ×1 at 0.9944 0.2583 0.7533; neighbours 6 O at 1.97–2.36 Å
Cu ×1 at 0.2422 0.4893 0.5128; neighbours 5 O at 1.85–2.36 Å
Cu ×1 at 0.7560 0.5078 0.0088; neighbours 5 O at 1.93–2.34 Å
Cu ×1 at 0.0027 0.7437 0.2536; neighbours 6 O at 1.96–2.46 Å
Cu ×1 at 0.0080 0.7571 0.7591; neighbours 5 O at 1.87–2.45 Å
Cu ×1 at 0.5101 0.7555 0.2389; neighbours 5 O at 1.96–2.29 Å
O ×1 at 0.2572 0.9446 0.2102; neighbours 4 Cu at 1.88–2.43 Å, 1 Na at 2.38 Å
O ×1 at 0.7990 0.9935 0.2746; neighbours 5 Cu at 1.85–2.35 Å, 1 Na at 2.46 Å
O ×1 at 0.4793 0.1884 0.9737; neighbours 3 Cu at 1.88–2.00 Å, 2 Na at 2.32–2.38 Å
O ×1 at 0.4411 0.2654 0.5079; neighbours 3 Cu at 1.85–2.00 Å, 2 Na at 2.27–2.37 Å
O ×1 at 0.9403 0.2576 0.0289; neighbours 4 Cu at 1.93–2.36 Å, 1 Na at 2.38 Å
O ×1 at 0.0002 0.1879 0.4850; neighbours 5 Cu at 1.84–2.36 Å, 1 Na at 2.51 Å
O ×1 at 0.2000 0.4944 0.2908; neighbours 3 Cu at 1.90–1.99 Å, 2 Na at 2.42–2.43 Å
O ×1 at 0.7477 0.5461 0.2393; neighbours 4 Cu at 1.96–2.41 Å, 2 Na at 2.25–2.35 Å
O ×1 at 0.2594 0.4536 0.7318; neighbours 4 Cu at 1.87–2.45 Å, 2 Na at 2.34–2.36 Å
O ×1 at 0.8124 0.5188 0.7741; neighbours 3 Cu at 1.88–2.02 Å, 2 Na at 2.33–2.38 Å
O ×1 at 0.0640 0.7306 0.5400; neighbours 4 Cu at 1.87–2.46 Å, 1 Na at 2.38 Å
O ×1 at 0.0002 0.8024 0.9778; neighbours 5 Cu at 1.86–2.37 Å, 1 Na at 2.46 Å
O ×1 at 0.5497 0.7418 0.0087; neighbours 4 Cu at 1.93–2.46 Å, 2 Na at 2.24–2.36 Å
O ×1 at 0.5164 0.8179 0.4750; neighbours 3 Cu at 1.87–2.04 Å, 2 Na at 2.33–2.42 Å
O ×1 at 0.1956 0.0002 0.7730; neighbours 5 Cu at 1.87–2.39 Å, 1 Na at 2.48 Å
O ×1 at 0.7382 0.0562 0.7089; neighbours 3 Cu at 1.88–2.01 Å, 1 Na at 2.34 Å
Volume 79.6 Å³ per formula unit, formation energy -7.59 eV per formula unit

SrV13O18
Space group R-3 (No. 148), 96 atoms in the conventional cell
Cell: a = 12.557 Å, c = 6.956 Å
Sr ×3 at 0.3333 0.6667 0.6667; neighbours 12 O at 2.77–2.91 Å
V ×3 at 0.0000 0.0000 0.5000; neighbours 6 O at 2.02 Å
V ×18 at 0.2765 0.8945 0.8287; neighbours 6 O at 1.96–2.11 Å, 3 V at 2.39–2.65 Å
V ×18 at 0.5067 0.4432 0.8194; neighbours 6 O at 1.99–2.10 Å, 2 V at 2.62–2.65 Å
O ×18 at 0.1255 0.1422 0.6598; neighbours 4 V at 1.99–2.10 Å, 1 Sr at 2.91 Å
O ×18 at 0.1616 0.9102 0.0085; neighbours 4 V at 1.96–2.02 Å, 1 Sr at 2.77 Å
O ×18 at 0.3751 0.2973 0.6754; neighbours 5 V at 2.01–2.11 Å
Volume 316.6 Å³ per formula unit, formation energy -79.99 eV per formula unit
Same arrangement of atoms: NaV13O18, BaV13O18

CrP4O12
Space group P-1 (No. 2), 34 atoms in the conventional cell
Cell: a = 7.012 Å, b = 7.084 Å, c = 9.501 Å, α = 108.47 °, β = 99.11 °, γ = 110.41 °
Cr ×2 at 0.5616 0.3069 0.7506; neighbours 6 O at 1.83–1.93 Å
P ×2 at 0.7515 0.7833 0.0228; neighbours 4 O at 1.49–1.59 Å
P ×2 at 0.7618 0.2251 0.4737; neighbours 4 O at 1.47–1.58 Å
P ×2 at 0.1916 0.4651 0.6887; neighbours 4 O at 1.45–1.60 Å
P ×2 at 0.2248 0.9993 0.1899; neighbours 4 O at 1.45–1.60 Å
O ×2 at 0.5850 0.7331 0.1016; neighbours 1 P at 1.49 Å, 1 Cr at 1.90 Å
O ×2 at 0.9739 0.9284 0.1508; neighbours 2 P at 1.57–1.60 Å
O ×2 at 0.6379 0.9844 0.3981; neighbours 1 P at 1.47 Å, 1 Cr at 1.93 Å
O ×2 at 0.7589 0.6004 0.8960; neighbours 1 P at 1.49 Å, 1 Cr at 1.93 Å
O ×2 at 0.3324 0.1853 0.3391; neighbours 1 P at 1.45 Å
O ×2 at 0.2560 0.7902 0.1672; neighbours 1 P at 1.53 Å, 1 Cr at 1.83 Å
O ×2 at 0.3831 0.4159 0.6771; neighbours 1 P at 1.51 Å, 1 Cr at 1.84 Å
O ×2 at 0.0041 0.2730 0.5368; neighbours 2 P at 1.58–1.60 Å
O ×2 at 0.1388 0.4957 0.8333; neighbours 1 P at 1.45 Å
O ×2 at 0.7065 0.3547 0.6068; neighbours 1 P at 1.50 Å, 1 Cr at 1.87 Å
O ×2 at 0.7670 0.3210 0.3466; neighbours 2 P at 1.56–1.59 Å
O ×2 at 0.2790 0.0462 0.0436; neighbours 2 P at 1.59 Å
Volume 199.9 Å³ per formula unit, formation energy -38.04 eV per formula unit